## Polymorphs of MgTiV3O8 (computed, ±8 kJ/mol)

1) Cm, 145.9 Å³ per formula unit, energy above the lowest 4.8 kJ/mol
   Mg: 4 O at 1.94–2.07 Å
   Ti: 6 O at 1.70–2.68 Å
   V: 6 O at 1.84–2.14 Å
   O: 1 to 3 V at 1.84–2.14 Å, 0 to 2 Ti at 1.70–2.68 Å, 0 to 2 Mg at 1.94–2.07 Å
2) Cm, 150.1 Å³ per formula unit, energy above the lowest 16.7 kJ/mol
   Mg: 5 O at 1.94–2.28 Å
   Ti: 6 O at 1.89–2.07 Å
   V: 6 O at 1.66–2.67 Å, 0 to 1 V at 2.87 Å
   O: 0 to 2 Mg at 1.94–2.28 Å, 1 to 3 V at 1.66–2.67 Å, 0 to 2 Ti at 1.89–2.07 Å
3) Cm, 148.7 Å³ per formula unit, energy above the lowest 0.0 kJ/mol
   Mg: 5 O at 1.95–2.16 Å
   Ti: 6 O at 1.73–2.55 Å
   V: 6 O at 1.84–2.17 Å
   O: 1 to 3 V at 1.84–2.17 Å, 0 to 2 Ti at 1.73–2.55 Å, 0 to 2 Mg at 1.95–2.16 Å